Rh3L in P6_3/mmc (No. 194): L = Al, In and Tl (computed, ±0.05 eV per atom)

compound,a (Å),c (Å),L–Rh distance (Å),energy of formation (eV per formula unit)
Rh3Al,5.384,4.314,2.65,-1.84
Rh3In,5.530,4.472,2.77,-0.84
Rh3Tl,5.594,4.517,2.80,0.22

---

RhE2 in P2_1/c (No. 14): E = P, As and Sb

compound,a (Å),b (Å),c (Å),β (°),shortest distance from E (Å),formation energy from the elements (eV per formula unit)
RhP2,5.726,5.780,5.821,112.7,2.21,-2.11
RhAs2,6.043,6.064,6.131,114.5,2.41,-1.73
RhSb2,6.601,6.541,6.666,116.7,2.59,-1.63